# Crystal structures (computed, machine-learned potential, ±0.03 eV/atom)

Cs3Re2Cl10O
Space group I4/mmm (No. 139), 32 atoms in the conventional cell
Cell: a = 7.332 Å, c = 17.338 Å
Cs ×4 at 0.0000 0.5000 0.2500; neighbours 12 Cl at 3.55–3.67 Å
Cs ×2 at 0.5000 0.5000 0.0000; neighbours 10 Cl at 3.43–4.45 Å
Re ×4 at 0.5000 0.5000 0.3943; neighbours 1 O at 1.83 Å, 5 Cl at 2.35–2.38 Å
Cl ×4 at 0.5000 0.5000 0.2568; neighbours 1 Re at 2.38 Å, 5 Cs at 3.67–4.45 Å
Cl ×16 at 0.7266 0.7266 0.3888; neighbours 1 Re at 2.35 Å, 3 Cs at 3.43–3.55 Å
O ×2 at 0.0000 0.0000 0.0000; neighbours 2 Re at 1.83 Å
Volume 466.1 Å³ per formula unit, formation energy -1.503 eV/atom

Cs2RhCl5O
Space group Cmcm (No. 63), 36 atoms in the conventional cell
Cell: a = 7.117 Å, b = 16.399 Å, c = 8.326 Å
Cs ×4 at 0.5000 0.4684 0.2500; neighbours 9 Cl at 3.44–3.49 Å, 2 O at 3.61 Å
Cs ×4 at 0.0000 0.2690 0.2500; neighbours 12 Cl at 3.55–4.18 Å, 1 O at 3.85 Å
Rh ×4 at 0.5000 0.1116 0.2500; neighbours 1 O at 1.76 Å, 5 Cl at 2.34–2.38 Å
Cl ×4 at 0.5000 0.2568 0.2500; neighbours 1 Rh at 2.38 Å, 5 Cs at 3.47–4.18 Å
Cl ×16 at 0.2670 0.1163 0.4480; neighbours 1 Rh at 2.34 Å, 4 Cs at 3.44–3.55 Å
O ×4 at 0.5000 0.0040 0.2500; neighbours 1 Rh at 1.76 Å, 3 Cs at 3.61–3.85 Å
Volume 242.9 Å³ per formula unit, formation energy -1.332 eV/atom

CsTmSeCl2O3
Space group P2_1/c (No. 14), 32 atoms in the conventional cell
Cell: a = 6.558 Å, b = 6.882 Å, c = 17.555 Å, β = 102.49 °
Cs ×4 at 0.2455 0.7122 0.5560; neighbours 2 O at 3.15–3.70 Å, 6 Cl at 3.35–3.82 Å
Tm ×4 at 0.1399 0.3276 0.2581; neighbours 5 O at 2.25–2.40 Å, 2 Cl at 2.60 Å
Se ×4 at 0.3606 0.6803 0.7937; neighbours 3 O at 1.66–1.71 Å
Cl ×4 at 0.1279 0.1915 0.6092; neighbours 1 Tm at 2.60 Å, 3 Cs at 3.43–3.82 Å
Cl ×4 at 0.7681 0.6415 0.5905; neighbours 1 Tm at 2.61 Å, 3 Cs at 3.35–3.53 Å
O ×4 at 0.4918 0.3365 0.2721; neighbours 1 Se at 1.66 Å, 1 Tm at 2.27 Å, 1 Cs at 3.15 Å
O ×4 at 0.1842 0.4967 0.7690; neighbours 1 Se at 1.70 Å, 2 Tm at 2.25–2.40 Å
O ×4 at 0.8238 0.1529 0.2471; neighbours 1 Se at 1.71 Å, 2 Tm at 2.26–2.37 Å, 1 Cs at 3.70 Å
Volume 193.4 Å³ per formula unit, formation energy -2.302 eV/atom